## SrS with sulfides of group 3 (computed, machine-learned potential, ±15 kJ/mol)

element	reaction	energy per formula unit of product (kJ/mol)
Sc	Sc2S3 + SrS = SrSc2S4	-35
Y	Y2S3 + SrS = SrY2S4	-26
La	La2S3 + SrS = SrLa2S4	-12


## SrF2 with fluorides of the 3d metals (±5 kcal/mol)

| element | reaction | energy per formula unit of product (kcal/mol) | change in volume (%) |
| --- | --- | --- | --- |
| Cr | 3 CrF3 + 5 SrF2 ⟶ Sr5Cr3F19 | -3 | -3.4 |
| Fe | 3 FeF3 + 5 SrF2 ⟶ Sr5Fe3F19 | -2 | -5.4 |
| Co | 3 CoF3 + 5 SrF2 ⟶ Sr5Co3F19 | -1 | -8.4 |